# Crystal structure (computed, ±3 kJ/mol per atom)

TlWO3
Space group Pm-3m (No. 221), 5 atoms in the conventional cell
Cell: a = 3.968 Å
Tl ×1 at 0.5000 0.5000 0.5000
W ×1 at 0.0000 0.0000 0.0000
O ×3 at 0.0000 0.0000 0.5000
Volume 62.5 Å³ per formula unit, formation energy −810 kJ/mol
Same arrangement of atoms: CaSnO3, RbMgF3, RbRuO3, LaSnO3